Relaxed crystal structures (calculated, from a machine-learned potential, ±0.05 eV per atom)

GaH12C4NCl3
Space group Pa-3 (No. 205), 168 atoms in the conventional cell
Cell: a = 13.116 Å
Ga ×8 at 0.5527 0.5527 0.5527; neighbours 3 Cl at 2.24 Å, 1 Ga at 2.40 Å
H ×24 at 0.4257 0.7298 0.7702; neighbours 1 C at 1.09 Å
H ×24 at 0.1470 0.2134 0.0634; neighbours 1 C at 1.09 Å
H ×24 at 0.2375 0.3484 0.2887; neighbours 1 C at 1.09 Å
H ×24 at 0.6227 0.1600 0.1654; neighbours 1 C at 1.09 Å
C ×8 at 0.2239 0.7761 0.2761; neighbours 3 H at 1.09 Å, 1 N at 1.49 Å
C ×24 at 0.6960 0.2611 0.3901; neighbours 3 H at 1.09 Å, 1 N at 1.49 Å
N ×8 at 0.7106 0.2106 0.2894; neighbours 4 C at 1.49 Å
Cl ×24 at 0.2832 0.4939 0.4471; neighbours 1 Ga at 2.24 Å
Volume 282.0 Å³ per formula unit, formation energy -8.90 eV per formula unit

Cu3AlS6
Space group P1 (No. 1), 20 atoms in the conventional cell
Cell: a = 4.664 Å, b = 6.202 Å, c = 12.596 Å, α = 103.38 °, β = 99.45 °, γ = 93.21 °
Al ×1 at 0.7313 0.1954 0.4364; neighbours 6 S at 2.34–2.54 Å
Al ×1 at 0.5637 0.5470 0.0063; neighbours 4 S at 2.22–2.33 Å
Cu ×1 at 0.6555 0.6322 0.3146; neighbours 5 S at 2.32–2.56 Å
Cu ×1 at 0.3183 0.2908 0.6500; neighbours 4 S at 2.34–2.45 Å
Cu ×1 at 0.0160 0.1164 0.0159; neighbours 3 S at 2.26–2.36 Å
Cu ×1 at 0.5686 0.0945 0.1084; neighbours 2 S at 2.19 Å
Cu ×1 at 0.2921 0.7185 0.5861; neighbours 6 S at 2.24–2.80 Å
Cu ×1 at 0.8601 0.3989 0.7715; neighbours 6 S at 2.26–2.96 Å
S ×1 at 0.9633 0.3503 0.3138; neighbours 1 S at 2.10 Å, 1 Cu at 2.32 Å, 1 Al at 2.37 Å
S ×1 at 0.6180 0.0097 0.5868; neighbours 1 S at 2.07 Å, 3 Cu at 2.29–2.96 Å, 1 Al at 2.54 Å
S ×1 at 0.2531 0.6873 0.8795; neighbours 1 S at 2.07 Å, 1 Al at 2.33 Å, 1 Cu at 2.47 Å
S ×1 at 0.3646 0.4636 0.4208; neighbours 1 S at 2.10 Å, 2 Cu at 2.39–2.41 Å, 1 Al at 2.47 Å
S ×1 at 0.9953 0.0436 0.7034; neighbours 1 S at 2.07 Å, 3 Cu at 2.33–2.79 Å
S ×1 at 0.8765 0.8396 0.0959; neighbours 2 Cu at 2.19–2.30 Å, 1 Al at 2.22 Å
S ×1 at 0.3693 0.9266 0.3144; neighbours 1 S at 2.09 Å, 1 Cu at 2.32 Å, 1 Al at 2.37 Å
S ×1 at 0.9218 0.4807 0.5945; neighbours 3 Cu at 2.24–2.46 Å, 1 Al at 2.34 Å
S ×1 at 0.6897 0.2408 0.8964; neighbours 1 Al at 2.25 Å, 2 Cu at 2.26 Å
S ×1 at 0.0524 0.9016 0.4120; neighbours 1 S at 2.09 Å, 2 Cu at 2.38–2.80 Å, 1 Al at 2.42 Å
S ×1 at 0.5290 0.6568 0.7652; neighbours 1 S at 2.07 Å, 3 Cu at 2.29–2.47 Å
S ×1 at 0.3616 0.4057 0.1281; neighbours 3 Cu at 2.19–2.56 Å, 1 Al at 2.24 Å
Volume 174.0 Å³ per formula unit, formation energy -3.34 eV per formula unit

Rb12Bi6Sn2O
Space group P-3m1 (No. 164), 21 atoms in the conventional cell
Cell: a = 12.480 Å, c = 6.244 Å
Rb ×6 at 0.9067 0.4534 0.2501; neighbours 6 Rb at 3.72–4.49 Å, 6 Bi at 4.03–4.19 Å, 2 Sn at 4.04–4.08 Å
Rb ×6 at 0.2202 0.1101 0.2761; neighbours 1 O at 2.76 Å, 4 Bi at 3.65–3.82 Å, 8 Rb at 3.67–4.19 Å
Sn ×2 at 0.6667 0.3333 0.7537; neighbours 3 Bi at 2.81 Å, 6 Rb at 4.04–4.08 Å
Bi ×6 at 0.5929 0.7965 0.2374; neighbours 1 Sn at 2.81 Å, 10 Rb at 3.65–4.19 Å
O ×1 at 0.0000 0.0000 0.5000; neighbours 6 Rb at 2.76 Å
Volume 842.3 Å³ per formula unit, formation energy -11.67 eV per formula unit